## Relaxed crystal structure (calculated, ±5 kJ/mol per atom)

### MgLu2Os
Space group Fm-3m (No. 225), 16 atoms in the conventional cell
Cell: a = 6.883 Å
Lu ×8 at 0.7500 0.7500 0.7500
Mg ×4 at 0.5000 0.0000 0.5000
Os ×4 at 0.5000 0.5000 0.5000
Volume 81.5 Å³ per formula unit, formation energy -67 kJ/mol


## Relaxed crystal structures (±3 kJ/mol per atom)

SnTa3S6
Space group P6_3/mcm (No. 193), 20 atoms in the conventional cell
Cell: a = 5.741 Å, c = 14.453 Å
Ta ×4 at 0.3333 0.6667 0.2500; neighbours 6 S at 2.46 Å
Ta ×2 at 0.0000 0.0000 0.2500; neighbours 6 S at 2.48 Å
Sn ×2 at 0.0000 0.0000 0.5000; neighbours 6 S at 2.82 Å
S ×12 at 0.3361 0.0000 0.1420; neighbours 3 Ta at 2.46–2.48 Å, 1 Sn at 2.82 Å
Volume 206.2 Å³ per formula unit, formation energy -1097 kJ/mol

Pr3InO
Space group Pm-3m (No. 221), 5 atoms in the conventional cell
Cell: a = 4.929 Å
Pr ×3 at 0.0000 0.5000 0.0000; neighbours 2 O at 2.46 Å, 4 In at 3.49 Å, 8 Pr at 3.49 Å
In ×1 at 0.5000 0.5000 0.5000; neighbours 12 Pr at 3.49 Å
O ×1 at 0.0000 0.0000 0.0000; neighbours 6 Pr at 2.46 Å
Volume 119.7 Å³ per formula unit, formation energy -758 kJ/mol